Crystal structures (computed, ±3 kJ/mol per atom)

FeZr6I14
Space group Cmce (No. 64), 84 atoms in the conventional cell
Cell: a = 15.892 Å, b = 14.258 Å, c = 12.943 Å
Zr ×16; neighbours 5 I at 2.87–3.07 Å
Zr ×8; neighbours 5 I at 2.87–3.30 Å
Fe ×4
I ×16; neighbours 2 Zr at 2.87–2.89 Å
I ×16; neighbours 2 Zr at 2.88–2.89 Å
I ×8; neighbours 2 Zr at 3.07 Å
I ×8; neighbours 2 Zr at 2.87 Å
I ×8; neighbours 3 Zr at 2.95–3.30 Å
Volume 733.2 Å³ per formula unit, formation energy -2134 kJ/mol

Li2Cr3VO8
Space group Cm (No. 8), 28 atoms in the conventional cell
Cell: a = 10.069 Å, b = 5.760 Å, c = 5.687 Å, β = 121.20 °
Li ×4; neighbours 5 O at 1.96–2.23 Å
V ×2; neighbours 6 O at 1.76–2.02 Å
Cr ×2; neighbours 6 O at 1.94–2.00 Å
Cr ×4; neighbours 6 O at 1.94–2.05 Å
O ×2; neighbours 2 Cr at 1.97 Å, 1 V at 2.01 Å, 2 Li at 2.08 Å
O ×2; neighbours 1 V at 1.84 Å, 2 Cr at 2.03 Å, 2 Li at 2.15 Å
O ×2; neighbours 3 Cr at 1.96 Å, 2 Li at 2.23 Å
O ×2; neighbours 3 Cr at 1.96–1.98 Å, 2 Li at 2.04 Å
O ×4; neighbours 2 Cr at 1.94 Å, 1 Li at 1.96 Å, 1 V at 2.02 Å
O ×4; neighbours 1 V at 1.76 Å, 2 Cr at 2.00–2.05 Å
Volume 141.1 Å³ per formula unit, formation energy -3117 kJ/mol

NdAl6Si30N45O3
Space group P1 (No. 1), 85 atoms in the conventional cell
Cell: a = 7.790 Å, b = 7.810 Å, c = 16.963 Å, α = 89.67 °, β = 89.90 °, γ = 60.45 °
Nd: neighbours 10 N at 2.34–3.30 Å, 2 Si at 2.88–2.93 Å, 1 O at 3.13 Å
Al: neighbours 3 to 4 N at 1.76–1.91 Å, 0 to 1 O at 1.87 Å
Si: neighbours 3 to 4 N at 1.65–1.82 Å, 0 to 1 O at 1.69–1.82 Å, 0 to 1 Nd at 2.88–2.93 Å
N: neighbours 1 to 3 Si at 1.65–1.82 Å, 0 to 1 Nd at 2.34–3.30 Å, 0 to 2 Al at 1.76–1.91 Å
O: neighbours 1 to 3 Si at 1.69–1.82 Å, 0 to 2 Al at 1.87 Å, 0 to 1 Nd at 3.13 Å
Volume 897.9 Å³ per formula unit, formation energy -11187 kJ/mol

Ba4Ce2O7
Space group Cmce (No. 64), 52 atoms in the conventional cell
Cell: a = 14.459 Å, b = 6.384 Å, c = 11.257 Å
Ba ×16; neighbours 6 O at 2.61–2.95 Å
Ce ×8; neighbours 5 O at 2.26–2.38 Å
O ×16; neighbours 1 Ce at 2.38 Å, 4 Ba at 2.61–2.87 Å
O ×4; neighbours 2 Ce at 2.26 Å, 4 Ba at 2.95 Å
O ×8; neighbours 2 Ce at 2.28–2.32 Å, 2 Ba at 2.67 Å
Volume 259.8 Å³ per formula unit, formation energy -3928 kJ/mol

ErCO4
Space group P2_12_12_1 (No. 19), 24 atoms in the conventional cell
Cell: a = 4.735 Å, b = 7.057 Å, c = 8.564 Å
Er ×4; neighbours 9 O at 2.21–2.77 Å
C ×4; neighbours 3 O at 1.27–1.29 Å
O ×4; neighbours 2 Er at 2.21–2.24 Å
O ×4; neighbours 1 C at 1.27 Å, 2 Er at 2.42–2.49 Å
O ×4; neighbours 1 C at 1.29 Å, 3 Er at 2.46–2.77 Å
O ×4; neighbours 1 C at 1.28 Å, 2 Er at 2.34–2.36 Å
Volume 71.5 Å³ per formula unit, formation energy -1310 kJ/mol

Co3O2F4
Space group P-1 (No. 2), 18 atoms in the conventional cell
Cell: a = 5.498 Å, b = 5.506 Å, c = 7.175 Å, α = 73.32 °, β = 72.79 °, γ = 71.74 °
Co ×2; neighbours 2 O at 1.76–1.95 Å, 4 F at 2.02–2.11 Å
Co ×2; neighbours 2 O at 1.77–1.95 Å, 4 F at 2.01–2.12 Å
Co ×1; neighbours 2 O at 1.95 Å, 4 F at 1.97–2.08 Å
Co ×1; neighbours 2 O at 1.99 Å, 4 F at 1.99–2.02 Å
O ×2; neighbours 3 Co at 1.77–1.95 Å
O ×2; neighbours 3 Co at 1.76–1.99 Å
F ×2; neighbours 3 Co at 2.04–2.08 Å
F ×2; neighbours 3 Co at 2.02–2.12 Å
F ×2; neighbours 3 Co at 1.97–2.02 Å
F ×2; neighbours 3 Co at 1.99–2.05 Å
Volume 96.2 Å³ per formula unit, formation energy -1554 kJ/mol